Reaction energies between solids at 0 K (calculated)

3 CaBr2 + 2 GdCl3 = 3 CaCl2 + 2 GdBr3   23 ± 12 kJ/mol
3 CdS + Al2Te3 = 3 CdTe + Al2S3   -209 ± 30 kJ/mol
2 Al2S3 + 3 ZrBr4 = 4 AlBr3 + 3 ZrS2   -135 ± 60 kJ/mol
2 NaCl + ZnF2 = 2 NaF + ZnCl2   25 ± 5 kJ/mol
3 MgSe + 2 AlF3 = 3 MgF2 + Al2Se3   21 ± 40 kJ/mol
3 MgBr2 + Cd3N2 = Mg3N2 + 3 CdBr2   -46 ± 50 kJ/mol
Gd2S3 + 2 LuCl3 = 2 GdCl3 + Lu2S3   -98 ± 30 kJ/mol
3 BeSe + 2 GdBr3 = 3 BeBr2 + Gd2Se3   124 ± 40 kJ/mol
KBr + RbF = KF + RbBr   -12 ± 3 kJ/mol
2 Na3N + Y2Te3 = 3 Na2Te + 2 YN   -1054 ± 40 kJ/mol


6 AgI + La2O3 → 3 Ag2O + 2 LaI3
Formation energies (kcal/mol): AgI −14.9; La2O3 −428.3; Ag2O −8.3; LaI3 −160.9.
ΔE = 3×(−8.3) + 2×(−160.9) − 6×(−14.9) − 1×(−428.3) ≈ 171 ± 7 kcal/mol

2 Ca3N2 + 3 ZrCl4 → 6 CaCl2 + Zr3N4
Formation energies (kcal/mol): Ca3N2 −97.2; ZrCl4 −236.2; CaCl2 −191.4; Zr3N4 −271.7.
ΔE = 6×(−191.4) + 1×(−271.7) − 2×(−97.2) − 3×(−236.2) ≈ −517 ± 20 kcal/mol